# Relaxed crystal structures (calculated, from a machine-learned potential, ±0.7 kcal/mol per atom)

### MnSbO4
Space group C222_1 (No. 20), 24 atoms in the conventional cell
Cell: a = 5.535 Å, b = 9.560 Å, c = 5.537 Å
Mn ×4 at 0.0000 0.2340 0.7500; neighbours 6 O at 1.89–2.14 Å
Sb ×4 at 0.2408 0.5000 0.0000; neighbours 6 O at 1.93–2.02 Å
O ×8 at 0.7498 0.7985 0.0241; neighbours 2 Mn at 1.89–2.14 Å, 1 Sb at 1.93 Å
O ×4 at 0.0000 0.4506 0.7500; neighbours 2 Sb at 1.98 Å, 1 Mn at 2.07 Å
O ×4 at 0.0000 0.9691 0.2500; neighbours 1 Mn at 1.94 Å, 2 Sb at 2.02 Å
Volume 73.2 Å³ per formula unit, formation energy -241 kcal/mol

### Mn5Sb3O16
Space group P1 (No. 1), 24 atoms in the conventional cell
Cell: a = 5.887 Å, b = 5.960 Å, c = 8.932 Å, α = 91.70 °, β = 91.30 °, γ = 119.04 °
Mn ×1 at 0.6699 0.3452 0.5063; neighbours 6 O at 1.95–2.24 Å
Mn ×1 at 0.8369 0.6565 0.7874; neighbours 6 O at 1.91–2.18 Å
Mn ×1 at 0.3459 0.6836 0.0138; neighbours 6 O at 1.90–2.22 Å
Mn ×1 at 0.6605 0.8357 0.2908; neighbours 6 O at 1.88–1.95 Å
Mn ×1 at 0.1552 0.8305 0.2889; neighbours 6 O at 1.87–1.99 Å
Sb ×1 at 0.8325 0.1524 0.7873; neighbours 6 O at 1.94–2.01 Å
Sb ×1 at 0.3398 0.1565 0.7888; neighbours 6 O at 1.95–2.01 Å
Sb ×1 at 0.1587 0.3387 0.2906; neighbours 6 O at 1.96–2.05 Å
O ×1 at 0.8297 0.1717 0.3977; neighbours 2 Mn at 1.95 Å, 1 Sb at 1.98 Å
O ×1 at 0.5125 0.0169 0.6590; neighbours 2 Sb at 1.97 Å, 1 Mn at 2.24 Å
O ×1 at 0.6661 0.3069 0.9130; neighbours 2 Sb at 1.97 Å, 1 Mn at 2.18 Å
O ×1 at 0.0141 0.0111 0.6693; neighbours 2 Sb at 1.95 Å, 1 Mn at 2.17 Å
O ×1 at 0.9824 0.9911 0.1841; neighbours 2 Mn at 1.94 Å, 1 Sb at 2.01 Å
O ×1 at 0.3368 0.1770 0.3930; neighbours 2 Mn at 1.95–1.99 Å, 1 Sb at 1.96 Å
O ×1 at 0.9475 0.4615 0.6621; neighbours 2 Mn at 1.93–1.96 Å, 1 Sb at 2.01 Å
O ×1 at 0.5214 0.4642 0.6627; neighbours 2 Mn at 1.94 Å, 1 Sb at 2.01 Å
O ×1 at 0.1777 0.3364 0.9010; neighbours 2 Sb at 2.01 Å, 1 Mn at 2.03 Å
O ×1 at 0.8438 0.6984 0.3946; neighbours 3 Mn at 1.88–2.13 Å
O ×1 at 0.4748 0.5327 0.1627; neighbours 2 Mn at 1.92–1.96 Å, 1 Sb at 2.05 Å
O ×1 at 0.0225 0.5260 0.1712; neighbours 2 Mn at 1.87–2.22 Å, 1 Sb at 1.98 Å
O ×1 at 0.3407 0.6874 0.4003; neighbours 2 Mn at 1.95 Å, 1 Sb at 2.02 Å
O ×1 at 0.6945 0.8372 0.8951; neighbours 2 Mn at 1.91–2.12 Å, 1 Sb at 1.94 Å
O ×1 at 0.4617 0.9466 0.1680; neighbours 3 Mn at 1.90–1.95 Å
O ×1 at 0.1746 0.8359 0.8967; neighbours 2 Mn at 1.96 Å, 1 Sb at 1.97 Å
Volume 273.6 Å³ per formula unit, formation energy -933 kcal/mol

### MnSb4O12
Space group P1 (No. 1), 17 atoms in the conventional cell
Cell: a = 4.950 Å, b = 5.379 Å, c = 7.387 Å, α = 95.72 °, β = 90.68 °, γ = 90.93 °
Mn ×1 at 0.0008 0.6029 0.7104; neighbours 6 O at 1.85–1.94 Å, 1 Sb at 2.74 Å
Sb ×1 at 0.0018 0.9928 0.0302; neighbours 6 O at 1.90–2.09 Å
Sb ×1 at 0.4952 0.4582 0.4923; neighbours 6 O at 1.88–2.09 Å
Sb ×1 at 0.9903 0.9920 0.4974; neighbours 6 O at 1.87–2.10 Å, 1 Mn at 2.74 Å
Sb ×1 at 0.5084 0.4678 0.0192; neighbours 6 O at 1.91–2.11 Å
O ×1 at 0.2883 0.7629 0.5941; neighbours 1 Mn at 1.91 Å, 2 Sb at 2.03–2.10 Å
O ×1 at 0.1574 0.9804 0.2704; neighbours 2 Sb at 1.87–1.93 Å
O ×1 at 0.3142 0.1603 0.9385; neighbours 2 Sb at 1.94 Å
O ×1 at 0.1713 0.3048 0.5992; neighbours 1 Mn at 1.94 Å, 2 Sb at 1.97–2.00 Å
O ×1 at 0.8257 0.3005 0.0871; neighbours 2 Sb at 1.90 Å
O ×1 at 0.3508 0.4878 0.2598; neighbours 2 Sb at 1.88–1.94 Å
O ×1 at 0.6607 0.4612 0.7540; neighbours 1 Mn at 1.88 Å, 2 Sb at 2.09–2.11 Å
O ×1 at 0.1747 0.6535 0.9339; neighbours 1 Mn at 1.85 Å, 2 Sb at 2.07–2.09 Å
O ×1 at 0.8373 0.6404 0.4748; neighbours 1 Mn at 1.94 Å, 2 Sb at 1.95–2.02 Å
O ×1 at 0.6858 0.7905 0.0774; neighbours 2 Sb at 1.94 Å
O ×1 at 0.8843 0.9285 0.7562; neighbours 1 Mn at 1.85 Å, 2 Sb at 2.05–2.09 Å
O ×1 at 0.6529 0.1341 0.4458; neighbours 2 Sb at 1.90–1.92 Å
Volume 195.7 Å³ per formula unit, formation energy -594 kcal/mol

### Mn2Sb2O7
Space group Fd-3m (No. 227), 88 atoms in the conventional cell, origin choice 2
Cell: a = 10.097 Å
Mn ×16 at 0.7500 0.2500 0.0000; neighbours 8 O at 2.19–2.50 Å
Sb ×16 at 0.0000 0.2500 0.2500; neighbours 6 O at 1.95 Å
O ×8 at 0.1250 0.6250 0.1250; neighbours 4 Mn at 2.19 Å
O ×48 at 0.3750 0.3750 0.0767; neighbours 2 Sb at 1.95 Å, 2 Mn at 2.50 Å
Volume 128.7 Å³ per formula unit, formation energy -466 kcal/mol
Same arrangement of atoms: La2Zr2O7, Dy2V2O7, Pb2Eu2O7, Tb2Ru2O7

### Mn3SbO8
Space group P-1 (No. 2), 12 atoms in the conventional cell
Cell: a = 5.578 Å, b = 5.586 Å, c = 5.588 Å, α = 63.36 °, β = 64.72 °, γ = 64.73 °
Mn ×1 at 0.5000 0.5000 0.0000; neighbours 6 O at 1.92–1.96 Å
Mn ×1 at 0.0000 0.5000 0.5000; neighbours 6 O at 1.89–1.95 Å
Mn ×1 at 0.5000 0.0000 0.5000; neighbours 6 O at 1.94–2.12 Å
Sb ×1 at 0.0000 0.0000 0.0000; neighbours 6 O at 1.95–2.02 Å
O ×2 at 0.7403 0.7298 0.7322; neighbours 3 Mn at 1.93 Å
O ×2 at 0.2191 0.2606 0.7475; neighbours 2 Mn at 1.89–2.12 Å, 1 Sb at 1.95 Å
O ×2 at 0.7355 0.2417 0.2351; neighbours 2 Mn at 1.92–1.95 Å, 1 Sb at 1.99 Å
O ×2 at 0.2507 0.7288 0.2433; neighbours 2 Mn at 1.95 Å, 1 Sb at 2.02 Å
Volume 134.6 Å³ per formula unit, formation energy -463 kcal/mol

### Mn2Sb2O7
Space group P3_121 (No. 152), 66 atoms in the conventional cell
Cell: a = 7.183 Å, c = 17.291 Å
Mn ×3 at 0.1835 0.1835 0.5000; neighbours 6 O at 1.96–2.59 Å
Mn ×6 at 0.3657 0.4887 0.3354; neighbours 7 O at 2.16–2.59 Å
Mn ×3 at 0.8689 0.0000 0.3333; neighbours 6 O at 2.19–2.46 Å
Sb ×6 at 0.4996 0.8348 0.1708; neighbours 6 O at 1.93–1.96 Å
Sb ×3 at 0.3137 0.0000 0.3333; neighbours 6 O at 1.94–1.98 Å
Sb ×3 at 0.3321 0.0000 0.8333; neighbours 6 O at 1.98 Å
O ×6 at 0.9715 0.7745 0.5290; neighbours 2 Sb at 1.96–1.98 Å, 2 Mn at 2.46–2.59 Å
O ×6 at 0.5617 0.8210 0.0627; neighbours 2 Sb at 1.94 Å, 1 Mn at 2.26 Å
O ×6 at 0.0573 0.3660 0.2798; neighbours 1 Sb at 1.99 Å, 3 Mn at 2.16–2.46 Å
O ×6 at 0.4053 0.5583 0.9468; neighbours 2 Sb at 1.95–1.98 Å, 1 Mn at 2.54 Å
O ×6 at 0.0381 0.8508 0.2792; neighbours 1 Sb at 1.96 Å, 3 Mn at 1.96–2.30 Å
O ×6 at 0.1969 0.6419 0.1438; neighbours 2 Sb at 1.96–1.99 Å, 2 Mn at 2.35–2.50 Å
O ×6 at 0.5561 0.6105 0.2027; neighbours 2 Sb at 1.93 Å, 1 Mn at 2.59 Å
Volume 128.8 Å³ per formula unit, formation energy -468 kcal/mol